Mixtures of solids and their lowest-energy products at 0 K (computed)

As2O5 + Ga2O3 → 2 GaAsO4   −0.99 ± 0.2 eV
Lu2O3 + 2 SiO2 → Lu2Si2O7   −0.94 ± 0.18 eV
MoTe2 + PtTe2: no products of lower energy found
RuO2 + Ti → Ru + TiO2   −6.62 ± 0.08 eV

---

Numbers of O neighbours of As, 2397 sites with O alone

neighbours  share
3           13%
4           85%
other       2%

---

Crystal structures of MgAs4P4O16 (±16 kJ/mol)

A) P1, 334.0 Å³ per formula unit, relative energy 93.5 kJ/mol; a = 5.008 Å, b = 8.035 Å, c = 8.404 Å, α = 94.5 °, β = 91.0 °, γ = 97.7 °
   Mg: 4 O at 1.98–2.19 Å
   As: 2 to 3 O at 1.80–2.04 Å
   P: 4 O at 1.47–1.66 Å
   O: 1 P at 1.47–1.66 Å, 0 to 1 As at 1.80–2.04 Å, 0 to 1 Mg at 1.98–2.19 Å
B) P1, 380.7 Å³ per formula unit, relative energy 0.0 kJ/mol; a = 5.048 Å, b = 8.361 Å, c = 9.130 Å, α = 95.3 °, β = 90.1 °, γ = 97.2 °
   Mg: 3 O at 1.92–1.95 Å
   As: 2 to 3 O at 1.76–1.93 Å
   P: 4 O at 1.47–1.60 Å
   O: 1 P at 1.47–1.60 Å, 0 to 1 As at 1.76–1.93 Å, 0 to 1 Mg at 1.92–1.95 Å
C) P1, 345.3 Å³ per formula unit, relative energy 24.5 kJ/mol; a = 5.030 Å, b = 7.733 Å, c = 8.945 Å, α = 85.8 °, β = 87.6 °, γ = 84.7 °
   Mg: 5 O at 1.96–2.21 Å
   As: 2 to 4 O at 1.76–2.13 Å, 0 to 1 P at 2.60 Å
   P: 4 O at 1.47–1.60 Å, 0 to 1 As at 2.60 Å
   O: 1 P at 1.47–1.60 Å, 0 to 1 As at 1.76–2.13 Å, 0 to 1 Mg at 1.96–2.21 Å